# Crystal structures (calculated, ±1.2 kcal/mol per atom)

### LiCu2Mn5O12
Space group C2 (No. 5), 40 atoms in the conventional cell
Cell: a = 5.231 Å, b = 8.463 Å, c = 9.523 Å, β = 98.16 °
Li ×2 at 0.5000 0.4328 0.5000; neighbours 6 O at 2.03–2.10 Å
Mn ×2 at 0.5000 0.5708 0.0000; neighbours 6 O at 1.88–1.98 Å
Mn ×2 at 0.5000 0.9084 0.0000; neighbours 6 O at 1.90–1.92 Å
Mn ×2 at 0.5000 0.0919 0.5000; neighbours 6 O at 1.87–1.93 Å, 2 Mn at 2.81 Å
Mn ×4 at 0.2582 0.2551 0.2604; neighbours 6 O at 1.81–2.28 Å, 1 Mn at 2.81 Å
Cu ×2 at 0.5000 0.7644 0.5000; neighbours 6 O at 1.82–2.42 Å
Cu ×2 at 0.5000 0.2373 0.0000; neighbours 6 O at 1.95–2.38 Å
O ×4 at 0.4320 0.7379 0.1197; neighbours 3 Mn at 1.88–2.02 Å, 1 Cu at 2.38 Å
O ×4 at 0.1569 0.9027 0.8964; neighbours 3 Mn at 1.92–2.04 Å, 1 Cu at 1.96 Å
O ×4 at 0.3812 0.9204 0.6046; neighbours 1 Cu at 1.82 Å, 2 Mn at 1.91–2.10 Å, 1 Li at 2.10 Å
O ×4 at 0.1551 0.1126 0.3981; neighbours 1 Cu at 1.86 Å, 2 Mn at 1.91–1.93 Å, 1 Li at 2.03 Å
O ×4 at 0.3428 0.0705 0.0995; neighbours 3 Mn at 1.91–2.28 Å, 1 Cu at 1.95 Å
O ×4 at 0.4300 0.2459 0.6305; neighbours 2 Mn at 1.81–1.87 Å, 1 Li at 2.08 Å, 1 Cu at 2.42 Å
Volume 208.7 Å³ per formula unit, formation energy -745 kcal/mol

### Zr9W4B
Space group P6_3/mmc (No. 194), 28 atoms in the conventional cell
Cell: a = 8.613 Å, c = 8.584 Å
Zr ×12 at 0.2030 0.7970 0.4432; neighbours 1 B at 2.56 Å, 4 W at 2.98–3.11 Å, 9 Zr at 3.17–3.37 Å
Zr ×6 at 0.5398 0.4602 0.2500; neighbours 2 W at 2.90 Å, 1 B at 3.08 Å, 10 Zr at 3.17–3.28 Å
B ×2 at 0.3333 0.6667 0.2500; neighbours 9 Zr at 2.56–3.08 Å
W ×6 at 0.8903 0.1097 0.2500; neighbours 4 W at 2.70–2.84 Å, 8 Zr at 2.90–3.11 Å
W ×2 at 0.0000 0.0000 0.5000; neighbours 6 W at 2.70 Å, 6 Zr at 3.07 Å
Volume 275.7 Å³ per formula unit, formation energy -33 kcal/mol

### Er5Sb3
Space group Pnma (No. 62), 32 atoms in the conventional cell
Cell: a = 11.596 Å, b = 9.140 Å, c = 7.974 Å
Er ×4 at 0.2712 0.7500 0.1777; neighbours 6 Sb at 3.00–3.38 Å, 12 Er at 3.42–4.58 Å
Er ×8 at 0.4338 0.5584 0.8092; neighbours 5 Sb at 2.96–3.45 Å, 10 Er at 3.26–4.43 Å
Er ×4 at 0.7917 0.2500 0.3403; neighbours 5 Sb at 2.96–3.25 Å, 12 Er at 3.37–4.58 Å
Er ×4 at 0.4957 0.7500 0.4764; neighbours 5 Sb at 3.04–3.11 Å, 10 Er at 3.26–4.59 Å
Sb ×4 at 0.9761 0.2500 0.5977; neighbours 8 Er at 2.96–3.38 Å
Sb ×8 at 0.3253 0.4918 0.4371; neighbours 9 Er at 3.09–3.45 Å
Volume 211.3 Å³ per formula unit, formation energy -195 kcal/mol

### Mg4Si3
Space group P1 (No. 1), 14 atoms in the conventional cell
Cell: a = 5.823 Å, b = 6.092 Å, c = 8.356 Å, α = 72.81 °, β = 80.07 °, γ = 76.32 °
Mg ×1 at 0.7081 0.8398 0.7333; neighbours 3 Si at 2.75–2.88 Å, 7 Mg at 2.97–3.35 Å
Mg ×1 at 0.8915 0.6918 0.1794; neighbours 5 Si at 2.62–2.85 Å, 4 Mg at 2.93–3.36 Å
Mg ×1 at 0.6948 0.3532 0.7021; neighbours 4 Si at 2.66–2.79 Å, 6 Mg at 3.02–3.39 Å
Mg ×1 at 0.6423 0.1925 0.4042; neighbours 3 Si at 2.63–2.80 Å, 5 Mg at 2.97–3.20 Å
Mg ×1 at 0.1615 0.0386 0.5104; neighbours 4 Si at 2.71–3.14 Å, 7 Mg at 2.96–3.39 Å
Mg ×1 at 0.4003 0.8932 0.1025; neighbours 6 Si at 2.70–3.07 Å, 4 Mg at 2.93–3.50 Å
Mg ×1 at 0.1763 0.5588 0.4896; neighbours 3 Si at 2.76–2.82 Å, 7 Mg at 2.96–3.50 Å
Mg ×1 at 0.2186 0.6097 0.8476; neighbours 3 Si at 2.85–3.07 Å, 6 Mg at 3.09–3.34 Å
Si ×1 at 0.0202 0.2095 0.1810; neighbours 3 Si at 2.40–2.54 Å, 4 Mg at 2.63–2.85 Å
Si ×1 at 0.3186 0.4167 0.1894; neighbours 2 Si at 2.40–2.42 Å, 6 Mg at 2.65–3.14 Å
Si ×1 at 0.2895 0.1746 0.7579; neighbours 1 Si at 2.38 Å, 6 Mg at 2.71–2.97 Å
Si ×1 at 0.5916 0.7322 0.4467; neighbours 7 Mg at 2.62–3.07 Å
Si ×1 at 0.6868 0.4575 0.0072; neighbours 3 Si at 2.42–2.56 Å, 5 Mg at 2.75–3.07 Å
Si ×1 at 0.9499 0.0821 0.9484; neighbours 3 Si at 2.38–2.56 Å, 3 Mg at 2.63–2.95 Å
Volume 136.7 Å³ per formula unit, formation energy 12 kcal/mol

### Mg3B36Si9C
Space group R3m (No. 160), 147 atoms in the conventional cell
Cell: a = 10.060 Å, c = 16.327 Å
Mg ×9 at 0.1648 0.8352 0.3293; neighbours 6 B at 2.64–2.79 Å, 4 Si at 2.83 Å
Si ×3 at 0.3333 0.6667 0.2412; neighbours 4 Si at 2.34–2.36 Å
Si ×3 at 0.3333 0.6667 0.0979; neighbours 4 Si at 2.34–2.36 Å
Si ×9 at 0.4654 0.9307 0.2736; neighbours 3 B at 2.03 Å, 1 Si at 2.36 Å, 2 Mg at 2.83 Å
Si ×9 at 0.2026 0.4052 0.0606; neighbours 3 B at 2.02 Å, 1 Si at 2.36 Å, 2 Mg at 2.83 Å
Si ×3 at 0.3333 0.6667 0.6226; neighbours 1 C at 1.82 Å, 3 B at 1.93 Å
B ×9 at 0.1401 0.5701 0.5643; neighbours 5 B at 1.74–1.82 Å, 1 Si at 1.93 Å
B ×9 at 0.5053 0.7526 0.7704; neighbours 1 C at 1.61 Å, 5 B at 1.80–1.84 Å
B ×18 at 0.1559 0.6684 0.4680; neighbours 6 B at 1.77–1.82 Å, 1 Mg at 2.79 Å
B ×18 at 0.5065 0.6632 0.8666; neighbours 6 B at 1.71–1.82 Å, 1 Mg at 2.64 Å
B ×18 at 0.3635 0.3255 0.2174; neighbours 5 B at 1.75–1.82 Å, 1 Si at 2.04 Å, 1 Mg at 2.72 Å
B ×18 at 0.2953 0.0054 0.1154; neighbours 5 B at 1.77–1.82 Å, 1 Si at 2.02 Å
B ×9 at 0.6206 0.8103 0.9367; neighbours 5 B at 1.74–1.81 Å, 1 Si at 2.03 Å
B ×9 at 0.0364 0.5182 0.3968; neighbours 5 B at 1.78–1.84 Å, 1 Si at 2.03 Å
C ×3 at 0.3333 0.6667 0.7339; neighbours 3 B at 1.61 Å, 1 Si at 1.82 Å
Volume 476.9 Å³ per formula unit, formation energy -144 kcal/mol

### V6Ga7
Space group Fmm2 (No. 42), 104 atoms in the conventional cell
Cell: a = 12.852 Å, b = 12.920 Å, c = 9.121 Å
V ×8 at 0.5000 0.8248 0.6756; neighbours 8 Ga at 2.58–2.71 Å, 5 V at 2.73–3.43 Å
V ×8 at 0.6685 0.5000 0.8272; neighbours 7 Ga at 2.57–2.76 Å, 5 V at 2.64–2.81 Å
V ×4 at 0.5000 0.0000 0.1458; neighbours 8 Ga at 2.62–2.93 Å, 5 V at 2.64–2.73 Å
V ×16 at 0.6769 0.6794 0.0016; neighbours 9 Ga at 2.62–2.93 Å, 4 V at 2.62–2.81 Å
V ×4 at 0.5000 0.0000 0.8566; neighbours 3 V at 2.64–2.80 Å, 10 Ga at 2.64–2.91 Å
V ×8 at 0.5000 0.6080 0.8921; neighbours 8 V at 2.64–3.43 Å, 5 Ga at 2.69–2.72 Å
Ga ×8 at 0.5000 0.8113 0.9683; neighbours 7 V at 2.58–2.93 Å, 4 Ga at 2.69–2.72 Å
Ga ×16 at 0.3585 0.6706 0.6880; neighbours 7 V at 2.57–2.90 Å, 4 Ga at 2.68–2.72 Å
Ga ×8 at 0.6849 0.0000 0.0260; neighbours 6 V at 2.62–2.93 Å, 5 Ga at 2.66–2.82 Å
Ga ×16 at 0.3274 0.6425 0.3155; neighbours 6 V at 2.59–2.91 Å, 5 Ga at 2.66–2.85 Å
Ga ×8 at 0.8978 0.0000 0.0991; neighbours 8 V at 2.62–2.71 Å, 4 Ga at 2.63–2.85 Å
Volume 189.3 Å³ per formula unit, formation energy -62 kcal/mol